## Lowest-energy products of mixtures of solids, 0 K (computed, from a machine-learned potential)

2 Np2S5 + 5 Ce = Ce2S3 + 3 CeS + 4 NpS
Formation energies (kJ/mol): Np2S5 -1053.3; Ce 0.0; Ce2S3 -1189.0; CeS -458.6; NpS -367.8.
ΔE = 1×(-1189.0) + 3×(-458.6) + 4×(-367.8) − 2×(-1053.3) − 5×(0.0) ≈ -1929 ± 160 kJ/mol

5 As2O3 + 9 MgO = 4 As + 3 Mg3As2O8
Formation energies (kJ/mol): As2O3 -665; MgO -604; As 0; Mg3As2O8 -2991.
ΔE = 4×(0) + 3×(-2991) − 5×(-665) − 9×(-604) = -212 ± 80 kJ/mol

RuTe2 + 2 Sr = Ru + 2 SrTe
Formation energies (kJ/mol): RuTe2 -126; Sr 0; Ru 0; SrTe -390.
ΔE = 1×(0) + 2×(-390) − 1×(-126) − 2×(0) = -654 ± 18 kJ/mol

AgI + SnI2: no products of lower energy found

Rb2Te + Y2Te3 = 2 RbYTe2
Formation energies (kJ/mol): Rb2Te -340; Y2Te3 -812; RbYTe2 -637.
ΔE = 2×(-637) − 1×(-340) − 1×(-812) = -122 ± 20 kJ/mol

AlN + Zr3N4: no products of lower energy found

SnCl2 + Hg2Cl2: no products of lower energy found

HF + TlF: no products of lower energy found

LiI + BaI2: no products of lower energy found

MgF2 + Rh: no products of lower energy found

* * *

6 Np2S5 + 5 Tc -> 4 Np3S5 + 5 TcS2   -836 ± 300 kJ/mol
5 Re2O7 + 14 Nb -> 10 Re + 7 Nb2O5   -6998 ± 80 kJ/mol
NiTe + Ba -> Ni + BaTe   -351 ± 11 kJ/mol

* * *

Np2S5 + CuS: no products of lower energy found

NiTe + MoTe2: no products of lower energy found

2 Sb2S3 + 5 Pt → 3 PtS2 + 2 PtSb2
Formation energies (eV): Sb2S3 -1.5268; Pt 0.0000; PtS2 -1.1112; PtSb2 -1.6233.
ΔE = 3×(-1.1112) + 2×(-1.6233) − 2×(-1.5268) − 5×(0.0000) ≈ -3.53 ± 0.5 eV

* * *

## Polymorphs of NpSb3 (±7 meV/atom)

1) P6_3/mmc, 102.4 Å³ per formula unit, relative energy 40 meV/atom
   Np: 12 Sb at 3.20–3.39 Å, 6 Np at 4.69 Å
   Sb: 4 Sb at 3.09–3.31 Å, 4 Np at 3.20–3.39 Å
2) I4/mmm, 101.4 Å³ per formula unit, relative energy 0 meV/atom
   Np: 12 Sb at 3.11–3.42 Å, 4 Np at 4.40 Å
   Sb: 4 Sb at 3.11 Å, 4 Np at 3.42 Å
   Sb: 4 Np at 3.11 Å

* * *

## Lowest-energy products of mixtures of solids, 0 K

Np2Se5 + Li2Se: no products of lower energy found
Sc2S3 + Cd: no products of lower energy found
2 AlBr3 + 3 Be = 2 Al + 3 BeBr2   -68 ± 20 kJ/mol
Tb2Te3 + CaTe: no products of lower energy found
PbBr2 + InBr3: no products of lower energy found
LaBr3 + Zn: no products of lower energy found

* * *

3 Np2Se5 + 5 ZrSe2 = 2 Np3Se5 + 5 ZrSe3   -0.29 ± 1.1 eV
Sc2S3 + Th = 2 ScS + ThS   -1.34 ± 0.5 eV
4 CsF + Be = 2 Cs + Cs2BeF4   -0.47 ± 0.18 eV

* * *

## Crystal structure (±0.04 eV/atom)

NpSe
Space group Fm-3m (No. 225), 8 atoms in the conventional cell
Cell: a = 5.805 Å
Np ×4 at 0.5000 0.0000 0.5000
Se ×4 at 0.0000 0.0000 0.5000
Volume 48.9 Å³ per formula unit, formation energy -1.637 eV/atom

* * *

## Lowest-energy products of mixtures of solids, 0 K

3 Np2Se5 + 10 Tb = Np + 5 NpSe + 10 TbSe   -644 ± 30 kcal/mol
ZrBr4 + GaBr3: no products of lower energy found
SbI3 + ZrI4: no products of lower energy found
HoI3 + Th: no products of lower energy found
Lu2O3 + IrO2: no products of lower energy found
10 ScCl3 + 10 Tm = 3 Sc + Sc7Cl10 + 10 TmCl2   -228 ± 18 kcal/mol
2 MoO3 + Ag2O = Ag2Mo2O7   -19 ± 4 kcal/mol
2 Sc2Te3 + 3 Pu = 3 PuTe + Sc2Te + 2 ScTe   -56 ± 11 kcal/mol